Crystal structures (computed, ±1.2 kcal/mol per atom)

Mg16CeAl12
Space group R3m (No. 160), 87 atoms in the conventional cell
Cell: a = 15.090 Å, c = 8.902 Å
Ce ×3 at 0.6667 0.3333 0.7062; neighbours 7 Mg at 3.11–3.56 Å, 9 Al at 3.24 Å
Mg ×3 at 0.6667 0.3333 0.3288; neighbours 12 Al at 3.15–3.23 Å, 3 Mg at 3.16 Å, 1 Ce at 3.36 Å
Mg ×9 at 0.1999 0.8001 0.1164; neighbours 5 Al at 2.86–3.18 Å, 7 Mg at 3.05–3.27 Å, 1 Ce at 3.56 Å
Mg ×9 at 0.4442 0.5558 0.1672; neighbours 5 Al at 2.79–3.17 Å, 7 Mg at 3.10–3.41 Å, 1 Ce at 3.11 Å
Mg ×9 at 0.4479 0.5521 0.5497; neighbours 5 Mg at 3.05–3.41 Å, 6 Al at 3.05–3.11 Å
Mg ×18 at 0.0318 0.6724 0.3608; neighbours 4 Al at 2.92–3.19 Å, 7 Mg at 3.05–3.16 Å
Al ×9 at 0.2721 0.7279 0.3573; neighbours 3 Al at 2.66–2.77 Å, 6 Mg at 2.86–3.15 Å, 1 Ce at 3.25 Å
Al ×9 at 0.5455 0.4545 0.2654; neighbours 3 Al at 2.66–2.76 Å, 8 Mg at 2.79–3.22 Å
Al ×18 at 0.0024 0.8183 0.1832; neighbours 3 Al at 2.70–2.82 Å, 7 Mg at 2.92–3.23 Å, 1 Ce at 3.24 Å
Volume 585.2 Å³ per formula unit, formation energy -54 kcal/mol

Ce2Mn7Al10
Space group Cm (No. 8), 38 atoms in the conventional cell
Cell: a = 10.108 Å, b = 9.006 Å, c = 6.771 Å, β = 99.28 °
Ce ×2 at 0.6552 0.0000 0.3422; neighbours 9 Al at 3.07–3.22 Å, 10 Mn at 3.22–3.46 Å, 1 Ce at 4.01 Å
Ce ×2 at 0.3472 0.0000 0.6481; neighbours 11 Al at 3.09–3.40 Å, 8 Mn at 3.21–3.56 Å, 1 Ce at 4.01 Å
Mn ×4 at 0.7506 0.7547 0.0014; neighbours 7 Al at 2.54–2.71 Å, 3 Mn at 2.55–2.62 Å, 2 Ce at 3.44–3.56 Å
Mn ×2 at 0.9983 0.0000 0.4961; neighbours 2 Mn at 2.52 Å, 8 Al at 2.58–2.76 Å, 2 Ce at 3.46–3.51 Å
Mn ×2 at 0.3415 0.0000 0.1524; neighbours 4 Mn at 2.62–2.69 Å, 5 Al at 2.64 Å, 3 Ce at 3.22–3.42 Å
Mn ×4 at 0.4032 0.2597 0.3427; neighbours 3 Mn at 2.52–2.69 Å, 6 Al at 2.64–2.72 Å, 3 Ce at 3.23–3.46 Å
Mn ×2 at 0.6564 0.0000 0.8514; neighbours 2 Mn at 2.55 Å, 7 Al at 2.64–2.70 Å, 3 Ce at 3.21–3.45 Å
Al ×2 at 0.8901 0.0000 0.1056; neighbours 6 Mn at 2.65–2.69 Å, 3 Al at 2.88–2.99 Å, 1 Ce at 3.07 Å
Al ×2 at 0.1148 0.0000 0.8936; neighbours 4 Mn at 2.65–2.76 Å, 5 Al at 2.75–2.99 Å, 1 Ce at 3.09 Å
Al ×4 at 0.1513 0.8506 0.2936; neighbours 5 Mn at 2.54–2.71 Å, 4 Al at 2.68–2.99 Å, 2 Ce at 3.16–3.17 Å
Al ×4 at 0.4976 0.8062 0.0082; neighbours 5 Mn at 2.55–2.70 Å, 3 Al at 2.68–2.78 Å, 2 Ce at 3.09–3.18 Å
Al ×4 at 0.8498 0.8540 0.7035; neighbours 4 Mn at 2.55–2.72 Å, 5 Al at 2.63–2.99 Å, 2 Ce at 3.17–3.21 Å
Al ×4 at 0.5957 0.7491 0.6558; neighbours 4 Mn at 2.60–2.64 Å, 5 Al at 2.71–2.78 Å, 3 Ce at 3.22–3.40 Å
Volume 304.2 Å³ per formula unit, formation energy -144 kcal/mol

CeMnAl
Space group Imma (No. 74), 12 atoms in the conventional cell
Cell: a = 5.626 Å, b = 5.666 Å, c = 7.860 Å
Ce ×4 at 0.5000 0.7500 0.3781; neighbours 6 Mn at 3.24–3.32 Å, 6 Al at 3.29 Å, 4 Ce at 3.42–3.46 Å
Mn ×4 at 0.2500 0.2500 0.2500; neighbours 4 Al at 2.80 Å, 2 Mn at 2.81 Å, 6 Ce at 3.24–3.32 Å
Al ×4 at 0.5000 0.5000 0.0000; neighbours 4 Mn at 2.80 Å, 2 Al at 2.83 Å, 6 Ce at 3.29 Å
Volume 62.6 Å³ per formula unit, formation energy -21 kcal/mol

Ce2Mo3Al41
Space group R-3m (No. 166), 138 atoms in the conventional cell
Cell: a = 10.330 Å, c = 25.143 Å
Ce ×6 at 0.6667 0.3333 0.2079; neighbours 16 Al at 3.15–3.23 Å
Al ×18 at 0.7577 0.2423 0.7546; neighbours 11 Al at 2.56–2.87 Å, 1 Mo at 2.59 Å
Al ×18 at 0.5737 0.4263 0.6631; neighbours 2 Mo at 2.59 Å, 10 Al at 2.73–2.88 Å
Al ×18 at 0.3556 0.1778 0.8519; neighbours 9 Al at 2.70–2.94 Å, 1 Ce at 3.23 Å
Al ×36 at 0.7331 0.7348 0.9412; neighbours 8 Al at 2.72–2.96 Å, 1 Mo at 2.83 Å, 1 Ce at 3.22 Å
Al ×18 at 0.8449 0.4224 0.0973; neighbours 8 Al at 2.72–2.94 Å, 1 Mo at 2.81 Å, 1 Ce at 3.21 Å
Al ×3 at 0.0000 0.0000 0.0000; neighbours 2 Ce at 3.15 Å
Al ×9 at 0.5000 0.5000 0.5000; neighbours 2 Ce at 3.16 Å
Al ×3 at 0.6667 0.3333 0.8333; neighbours 12 Al at 2.56–2.82 Å
Mo ×9 at 0.8333 0.1667 0.6667; neighbours 12 Al at 2.59–2.83 Å
Volume 774.6 Å³ per formula unit, formation energy -186 kcal/mol

Crystal structure (±0.03 eV/atom)

Ce2AlNO3
Space group I4mm (No. 107), 14 atoms in the conventional cell
Cell: a = 3.714 Å, c = 12.550 Å
Ce ×2; neighbours 5 O at 2.40–2.64 Å, 4 N at 2.64 Å
Ce ×2; neighbours 1 N at 2.35 Å, 8 O at 2.56–2.64 Å
Al ×2; neighbours 5 O at 1.86–2.13 Å, 1 N at 2.04 Å
N ×2; neighbours 1 Al at 2.04 Å, 5 Ce at 2.35–2.64 Å
O ×4; neighbours 2 Al at 1.86 Å, 4 Ce at 2.56–2.64 Å
O ×2; neighbours 1 Al at 2.13 Å, 5 Ce at 2.40–2.64 Å
Volume 86.6 Å³ per formula unit, formation energy -3.130 eV/atom
Same arrangement of atoms: Ba2ScO3F, Eu2AlNO3, Sm2AlNO3, Nd2AlNO3